# Crystal structures of BaB5O10 (calculated, from a machine-learned potential, ±2 kcal/mol)

A) P-1, 194.4 Å³ per formula unit, energy above the lowest 0.0 kcal/mol; a = 6.730 Å, b = 6.793 Å, c = 9.784 Å, α = 85.6 °, β = 87.8 °, γ = 60.6 °
   Ba: 11 O at 2.63–3.16 Å
   B: 3 to 4 O at 1.33–1.51 Å
   O: 0 to 2 B at 1.33–1.51 Å, 0 to 2 Ba at 2.63–3.16 Å, 0 to 1 O at 1.34 Å
B) P-1, 197.8 Å³ per formula unit, energy above the lowest 0.0 kcal/mol; a = 6.725 Å, b = 6.784 Å, c = 10.070 Å, α = 81.4 °, β = 87.4 °, γ = 60.6 °
   Ba: 11 O at 2.63–3.41 Å
   B: 3 to 4 O at 1.33–1.51 Å
   O: 0 to 2 B at 1.33–1.51 Å, 0 to 2 Ba at 2.63–3.41 Å, 0 to 1 O at 1.33 Å

---

# Crystal structures of BaBe2Si2O7 (±1.9 kcal/mol)

1) Pnma, 131.7 Å³ per formula unit, energy above the lowest 0.2 kcal/mol; a = 9.764 Å, b = 11.607 Å, c = 4.647 Å
   Ba (0.347, 0.250, 0.752): 15 O at 2.80–3.62 Å
   Be (0.663, 0.501, 0.700): 4 O at 1.60–1.66 Å
   Si (0.588, 0.122, 0.197): 4 O at 1.60–1.65 Å
   O (0.354, 0.750, 0.708): 2 Si at 1.65 Å, 3 Ba at 2.89–3.62 Å
   O (0.607, 0.113, 0.854): 1 Be at 1.60 Å, 1 Si at 1.61 Å, 2 Ba at 2.88–3.03 Å
   O (0.929, 0.385, 0.218): 1 Si at 1.60 Å, 1 Be at 1.61 Å, 2 Ba at 2.80–3.02 Å
   O (0.687, 0.472, 0.354): 1 Si at 1.63 Å, 2 Be at 1.66 Å, 2 Ba at 3.28–3.53 Å
2) Pmn2_1, 131.6 Å³ per formula unit, energy above the lowest 0.0 kcal/mol; a = 11.584 Å, b = 4.891 Å, c = 4.646 Å
   Ba (0.000, 0.702, 0.007): 15 O at 2.75–3.51 Å
   Be (0.251, 0.669, 0.518): 4 O at 1.59–1.67 Å
   Si (0.372, 0.825, 0.031): 4 O at 1.61–1.65 Å
   O (0.000, 0.278, 0.419): 2 Si at 1.65 Å, 3 Ba at 2.82–3.43 Å
   O (0.633, 0.772, 0.372): 1 Be at 1.59 Å, 1 Si at 1.61 Å, 2 Ba at 2.85–3.06 Å
   O (0.638, 0.146, 0.961): 1 Si at 1.61 Å, 1 Be at 1.61 Å, 2 Ba at 2.75–3.09 Å
   O (0.776, 0.365, 0.370): 1 Si at 1.63 Å, 2 Be at 1.67 Å, 2 Ba at 3.28–3.51 Å